Crystal structures (calculated, ±0.07 eV/atom)

### H5IO6
Space group P2_1/c (No. 14), 48 atoms in the conventional cell
Cell: a = 4.840 Å, b = 18.231 Å, c = 5.717 Å, β = 119.77 °
H ×4; neighbours 1 O at 1.00 Å
H ×4; neighbours 1 O at 0.99 Å
H ×4; neighbours 1 O at 0.99 Å
H ×4; neighbours 1 O at 1.00 Å
H ×4; neighbours 1 O at 0.98 Å
I ×4; neighbours 6 O at 1.80–1.90 Å
O ×4; neighbours 1 H at 1.00 Å, 1 I at 1.88 Å
O ×4; neighbours 1 I at 1.80 Å
O ×4; neighbours 1 H at 0.99 Å, 1 I at 1.88 Å
O ×4; neighbours 1 H at 0.99 Å, 1 I at 1.90 Å
O ×4; neighbours 1 H at 1.00 Å, 1 I at 1.87 Å
O ×4; neighbours 1 H at 0.98 Å, 1 I at 1.90 Å
Volume 109.5 Å³ per formula unit, formation energy -0.724 eV/atom

### Hf2ReRh
Space group Fm-3m (No. 225), 16 atoms in the conventional cell
Cell: a = 6.483 Å
Hf ×8; neighbours 4 Re at 2.81 Å, 4 Rh at 2.81 Å, 6 Hf at 3.24 Å
Re ×4; neighbours 8 Hf at 2.81 Å, 6 Rh at 3.24 Å
Rh ×4; neighbours 8 Hf at 2.81 Å, 6 Re at 3.24 Å
Volume 68.1 Å³ per formula unit, formation energy -0.683 eV/atom
Same arrangement of atoms: Zr2TcOs, NaAg2Sn, ScPt2Zn, Mg2PtAg

### W12SiC16N4O40
Space group I-4 (No. 82), 146 atoms in the conventional cell
Cell: a = 13.511 Å, c = 12.892 Å
Si ×2; neighbours 4 C at 1.86 Å
W ×8; neighbours 6 O at 1.69–2.46 Å
W ×8; neighbours 6 O at 1.77–2.18 Å
W ×8; neighbours 6 O at 1.70–2.41 Å
C ×8; neighbours 2 C at 1.37–1.42 Å, 1 Si at 1.86 Å
C ×8; neighbours 1 O at 1.23 Å, 2 C at 1.39–1.42 Å
C ×8; neighbours 1 N at 1.33 Å, 2 C at 1.37–1.39 Å
C ×8; neighbours 1 N at 1.19 Å
N ×8; neighbours 2 C at 1.19–1.33 Å
O ×8; neighbours 1 W at 1.69 Å
O ×8; neighbours 1 C at 1.23 Å, 1 W at 2.18 Å
O ×8; neighbours 1 W at 1.70 Å
O ×8; neighbours 2 W at 1.84–1.99 Å
O ×8; neighbours 2 W at 1.86–1.97 Å
O ×8; neighbours 2 W at 1.87–2.02 Å
O ×8; neighbours 2 W at 1.82–2.01 Å
O ×8; neighbours 2 W at 1.86–1.98 Å
O ×8; neighbours 2 W at 1.87–1.98 Å
O ×8; neighbours 3 W at 1.77–2.46 Å
Volume 1176.6 Å³ per formula unit, formation energy -1.137 eV/atom

### Li2Ba6Ti7Nb9O42
Space group P1 (No. 1), 66 atoms in the conventional cell
Cell: a = 9.119 Å, b = 9.124 Å, c = 11.663 Å, α = 90.16 °, β = 90.00 °, γ = 119.79 °
Ba: neighbours 12 to 13 O at 2.70–3.63 Å
Li: neighbours 4 O at 1.83–2.49 Å
Ti: neighbours 6 O at 1.83–2.15 Å
Nb: neighbours 6 O at 1.87–2.16 Å
O: neighbours 0 to 3 Ti at 1.83–2.15 Å, 1 to 3 Ba at 2.70–3.63 Å, 0 to 2 Nb at 1.87–2.16 Å, 0 to 1 Li at 1.83–2.49 Å
Volume 842.1 Å³ per formula unit, formation energy -3.141 eV/atom

### AcPm3
Space group P6_3/mmc (No. 194), 8 atoms in the conventional cell
Cell: a = 7.420 Å, c = 5.937 Å
Ac ×2; neighbours 12 Pm at 3.69–3.71 Å, 6 Ac at 5.21 Å
Pm ×6; neighbours 8 Pm at 3.62–3.80 Å, 4 Ac at 3.69–3.71 Å
Volume 141.5 Å³ per formula unit, formation energy 0.040 eV/atom
Same arrangement of atoms: NpPt3, RuCo3

### LiSmGe
Space group P-62m (No. 189), 9 atoms in the conventional cell
Cell: a = 7.157 Å, c = 4.294 Å
Li ×3; neighbours 4 Ge at 2.72–2.82 Å, 2 Li at 2.89 Å, 6 Sm at 3.28–3.38 Å
Sm ×3; neighbours 5 Ge at 3.01–3.03 Å, 6 Li at 3.28–3.38 Å, 6 Sm at 3.71–4.29 Å
Ge ×2; neighbours 3 Li at 2.82 Å, 6 Sm at 3.03 Å
Ge ×1; neighbours 6 Li at 2.72 Å, 3 Sm at 3.01 Å
Volume 63.5 Å³ per formula unit, formation energy -0.759 eV/atom
Same arrangement of atoms: LiTbGe, YAgSi, SmCdGa, LiPrGe

### BC
Space group Imm2 (No. 44), 4 atoms in the conventional cell
Cell: a = 2.136 Å, b = 2.734 Å, c = 4.347 Å
B ×2; neighbours 4 C at 1.60–1.71 Å
C ×2; neighbours 4 B at 1.60–1.71 Å
Volume 12.7 Å³ per formula unit, formation energy 0.353 eV/atom

### Na7Mg3TaSi3S3O24
Space group P1 (No. 1), 123 atoms in the conventional cell
Cell: a = 8.887 Å, b = 8.901 Å, c = 21.950 Å, α = 90.81 °, β = 90.81 °, γ = 119.88 °
Na: neighbours 5 to 8 O at 2.21–3.05 Å
Mg: neighbours 5 to 6 O at 1.91–2.55 Å
Ta: neighbours 6 O at 1.85–2.25 Å
Si: neighbours 4 O at 1.58–1.71 Å
S: neighbours 4 O at 1.43–1.54 Å
O: neighbours 0 to 1 Si at 1.58–1.71 Å, 0 to 2 Mg at 1.91–2.55 Å, 0 to 4 Na at 2.21–3.05 Å, 0 to 1 S at 1.43–1.54 Å, 0 to 1 Ta at 1.85–2.25 Å
Volume 501.6 Å³ per formula unit, formation energy -2.477 eV/atom